# Relaxed crystal structures (computed, from a machine-learned potential, ±1.2 kcal/mol per atom)

### Li3CrClO4
Space group P4/nmm (No. 129), 18 atoms in the conventional cell, origin choice 2
Cell: a = 6.687 Å, c = 4.768 Å
Li ×2 at 0.2500 0.2500 0.1543; neighbours 4 O at 2.05 Å, 2 Cl at 2.28–2.49 Å
Li ×4 at 0.5000 0.5000 0.5000; neighbours 4 O at 2.20 Å, 2 Cl at 2.51 Å
Cr ×2 at 0.7500 0.2500 0.0000; neighbours 4 O at 1.65 Å
Cl ×2 at 0.2500 0.2500 0.6766; neighbours 6 Li at 2.28–2.51 Å
O ×8 at 0.9465 0.2500 0.2096; neighbours 1 Cr at 1.65 Å, 3 Li at 2.05–2.20 Å
Volume 106.6 Å³ per formula unit, formation energy -429 kcal/mol

---

### Ta2MoW
Space group Fm-3m (No. 225), 16 atoms in the conventional cell
Cell: a = 6.429 Å
Ta ×8 at 0.7500 0.7500 0.7500; neighbours 4 W at 2.78 Å, 4 Mo at 2.78 Å, 6 Ta at 3.21 Å
Mo ×4 at 0.5000 0.5000 0.0000; neighbours 8 Ta at 2.78 Å, 6 W at 3.21 Å
W ×4 at 0.0000 0.5000 0.0000; neighbours 8 Ta at 2.78 Å, 6 Mo at 3.21 Å
Volume 66.4 Å³ per formula unit, formation energy -13 kcal/mol
Same arrangement of atoms: Rh2ZnCd, Er2TcAg, ZrRh2Zn, Lu2CoCu

---

### Ba2AgAu
Space group Fm-3m (No. 225), 16 atoms in the conventional cell
Cell: a = 7.967 Å
Ba ×8 at 0.7500 0.7500 0.7500; neighbours 4 Ag at 3.45 Å, 4 Au at 3.45 Å, 6 Ba at 3.98 Å
Ag ×4 at 0.0000 0.0000 0.5000; neighbours 8 Ba at 3.45 Å
Au ×4 at 0.0000 0.0000 0.0000; neighbours 8 Ba at 3.45 Å
Volume 126.4 Å³ per formula unit, formation energy -38 kcal/mol
Same arrangement of atoms: Ba2HgTl, Ac2PdGe, Sr2TlPb, Y2ZnTl

---

### VS4
Space group C2/c (No. 15), 40 atoms in the conventional cell
Cell: a = 12.602 Å, b = 10.306 Å, c = 6.748 Å, β = 110.88 °
V ×8 at 0.6333 0.2513 0.3831; neighbours 8 S at 2.38–2.52 Å, 1 V at 2.80 Å
S ×8 at 0.2537 0.4344 0.9491; neighbours 1 S at 2.04 Å, 2 V at 2.38 Å
S ×8 at 0.2206 0.1999 0.2503; neighbours 1 S at 2.04 Å, 2 V at 2.38 Å
S ×8 at 0.0169 0.3464 0.5308; neighbours 1 S at 2.02 Å, 2 V at 2.39–2.52 Å
S ×8 at 0.5329 0.3490 0.0465; neighbours 1 S at 2.02 Å, 2 V at 2.39–2.52 Å
Volume 102.4 Å³ per formula unit, formation energy -71 kcal/mol